## Polymorphs of Li8TiS6 (calculated, machine-learned potential, ±7 meV/atom)

A) R-3, 230.2 Å³ per formula unit, energy above the lowest 20 meV/atom; a = 6.632 Å, c = 18.132 Å
   Li: 4 to 6 S at 2.34–2.77 Å
   Ti: 6 S at 2.48 Å
   S: 6 Li at 2.34–2.77 Å, 1 Ti at 2.48 Å

B) Pna2_1, 257.8 Å³ per formula unit, energy above the lowest 46 meV/atom; a = 14.759 Å, b = 6.841 Å, c = 10.213 Å
   Li: 4 S at 2.36–2.81 Å
   Ti: 4 S at 2.21–2.27 Å
   S: 0 to 1 Ti at 2.21–2.27 Å, 4 to 8 Li at 2.36–2.81 Å

C) P6_3cm, 267.8 Å³ per formula unit, energy above the lowest 0 meV/atom; a = 6.826 Å, c = 13.273 Å
   Li: 4 S at 2.42–2.64 Å
   Ti: 4 S at 2.24–2.30 Å
   S: 0 to 1 Ti at 2.24–2.30 Å, 4 to 7 Li at 2.42–2.64 Å


## Polymorphs of Li8VO5F (±2 kcal/mol)

1) P6_3, 141.6 Å³ per formula unit, relative energy 4.9 kcal/mol
   Li: 3 to 4 O at 1.86–2.18 Å, 0 to 1 F at 2.00–2.15 Å
   V: 4 O at 1.86–2.01 Å
   O: 0 to 1 V at 1.86–2.01 Å, 4 to 7 Li at 1.86–2.18 Å
   F: 6 Li at 2.00–2.15 Å
2) P1, 124.5 Å³ per formula unit, relative energy 0.0 kcal/mol
   Li: 3 to 5 O at 1.85–2.48 Å, 0 to 1 F at 1.90–2.33 Å
   V: 5 O at 2.00–2.03 Å, 1 F at 2.30 Å
   O: 6 Li at 1.85–2.48 Å, 1 V at 2.00–2.03 Å
   F: 5 Li at 1.90–2.33 Å, 1 V at 2.30 Å